Relaxed crystal structures (calculated, ±0.05 eV per atom)

### In5Si3N9
Space group Aea2 (No. 41), 136 atoms in the conventional cell
Cell: a = 14.466 Å, b = 10.970 Å, c = 10.402 Å
In ×8 at 0.1174 0.9994 0.4909
In ×8 at 0.1312 0.2127 0.7321
In ×8 at 0.8699 0.7769 0.2308
In ×8 at 0.3465 0.0245 0.4994
In ×4 at 0.0000 0.0000 0.7445
In ×4 at 0.0000 0.0000 0.2086
Si ×8 at 0.9827 0.7279 0.4924
Si ×8 at 0.2318 0.2765 0.5031
Si ×8 at 0.2555 0.9401 0.2495
N ×8 at 0.2314 0.1307 0.5554
N ×8 at 0.1237 0.3313 0.5429
N ×8 at 0.9910 0.8768 0.5454
N ×8 at 0.2035 0.8731 0.6030
N ×8 at 0.7526 0.1995 0.3384
N ×8 at 0.1491 0.0249 0.7966
N ×8 at 0.8529 0.9870 0.2841
N ×8 at 0.9949 0.7052 0.3274
N ×8 at 0.9462 0.3644 0.5820
Volume 206.3 Å³ per formula unit, formation energy −5.70 eV per formula unit

### RbAu5
Space group P6/mmm (No. 191), 6 atoms in the conventional cell
Cell: a = 5.739 Å, c = 4.436 Å
Rb ×1 at 0.0000 0.0000 0.0000
Au ×2 at 0.6667 0.3333 0.0000
Au ×3 at 0.5000 0.0000 0.5000
Volume 126.5 Å³ per formula unit, formation energy −0.50 eV per formula unit